## Relaxed crystal structure (computed, from a machine-learned potential, ±0.05 eV/atom)

CoH9N6O6
Space group P2_12_12_1 (No. 19), 88 atoms in the conventional cell
Cell: a = 6.825 Å, b = 9.917 Å, c = 11.549 Å
Co ×4; neighbours 6 N at 1.92–1.96 Å
H ×4; neighbours 1 N at 1.02 Å
H ×4; neighbours 1 N at 1.02 Å
H ×4; neighbours 1 N at 1.02 Å
H ×4; neighbours 1 N at 1.02 Å
H ×4; neighbours 1 N at 1.02 Å
H ×4; neighbours 1 N at 1.02 Å
H ×4; neighbours 1 N at 1.02 Å
H ×4; neighbours 1 N at 1.02 Å
H ×4; neighbours 1 N at 1.02 Å
N ×4; neighbours 2 O at 1.24 Å, 1 Co at 1.94 Å
N ×4; neighbours 2 O at 1.24 Å, 1 Co at 1.94 Å
N ×4; neighbours 2 O at 1.23 Å, 1 Co at 1.92 Å
N ×4; neighbours 3 H at 1.02 Å, 1 Co at 1.96 Å
N ×4; neighbours 3 H at 1.02 Å, 1 Co at 1.95 Å
N ×4; neighbours 3 H at 1.02 Å, 1 Co at 1.94 Å
O ×4; neighbours 1 N at 1.24 Å
O ×4; neighbours 1 N at 1.24 Å
O ×4; neighbours 1 N at 1.24 Å
O ×4; neighbours 1 N at 1.24 Å
O ×4; neighbours 1 N at 1.24 Å
O ×4; neighbours 1 N at 1.23 Å
Volume 195.4 Å³ per formula unit, formation energy -0.427 eV/atom